Relaxed crystal structures (calculated, ±0.05 eV per atom)

### HgNI3
Space group P2_1/c (No. 14), 20 atoms in the conventional cell
Cell: a = 9.224 Å, b = 6.657 Å, c = 13.153 Å, β = 113.66 °
Hg ×4 at 0.8631 0.5998 0.8405; neighbours 4 I at 2.59–3.54 Å, 1 N at 2.71 Å
I ×4 at 0.6508 0.2678 0.5657; neighbours 1 N at 1.95 Å
I ×4 at 0.0382 0.2778 0.8773; neighbours 3 Hg at 2.61–3.54 Å
I ×4 at 0.6358 0.8601 0.7922; neighbours 1 Hg at 2.59 Å
N ×4 at 0.1401 0.6972 0.4363; neighbours 1 I at 1.95 Å, 1 Hg at 2.71 Å
Volume 185.0 Å³ per formula unit, formation energy 3.07 eV per formula unit

---

### Nb2TcRh
Space group I4/mmm (No. 139), 8 atoms in the conventional cell
Cell: a = 4.393 Å, c = 6.563 Å
Nb ×4 at 0.0000 0.5000 0.7500; neighbours 4 Rh at 2.74 Å, 4 Tc at 2.74 Å, 6 Nb at 3.11–3.28 Å
Tc ×2 at 0.0000 0.0000 0.5000; neighbours 8 Nb at 2.74 Å, 6 Rh at 3.11–3.28 Å
Rh ×2 at 0.0000 0.0000 0.0000; neighbours 8 Nb at 2.74 Å, 6 Tc at 3.11–3.28 Å
Volume 63.3 Å³ per formula unit, formation energy -1.10 eV per formula unit

---

### Ba2CuCr2F14
Space group C2/c (No. 15), 76 atoms in the conventional cell
Cell: a = 13.922 Å, b = 5.129 Å, c = 14.886 Å, β = 91.60 °
Ba ×8 at 0.6785 0.4480 0.6218; neighbours 13 F at 2.56–3.50 Å
Cr ×8 at 0.6249 0.4850 0.8759; neighbours 6 F at 1.75–1.89 Å
Cu ×4 at 0.0000 0.5000 0.0000; neighbours 6 F at 1.83–2.36 Å
F ×8 at 0.5079 0.4348 0.3409; neighbours 1 Cr at 1.75 Å, 1 Ba at 2.74 Å
F ×8 at 0.6357 0.2200 0.4457; neighbours 1 Cr at 1.84 Å, 1 Cu at 2.36 Å, 2 Ba at 2.92 Å
F ×8 at 0.7539 0.9259 0.5757; neighbours 1 Cr at 1.84 Å, 3 Ba at 2.76–3.18 Å
F ×8 at 0.5654 0.0561 0.6063; neighbours 1 Cu at 1.83 Å, 2 Ba at 2.56–3.50 Å
F ×8 at 0.6814 0.6658 0.7835; neighbours 1 Cr at 1.85 Å, 2 Ba at 2.65–2.78 Å
F ×8 at 0.6372 0.1973 0.8133; neighbours 1 Cr at 1.76 Å, 2 Ba at 3.00–3.19 Å
F ×8 at 0.9218 0.1823 0.0207; neighbours 1 Cr at 1.89 Å, 1 Cu at 1.99 Å, 1 Ba at 2.78 Å
Volume 265.7 Å³ per formula unit, formation energy -56.65 eV per formula unit